## Relaxed crystal structures (computed, ±1.2 kcal/mol per atom)

MgYCd2
Space group Fm-3m (No. 225), 16 atoms in the conventional cell
Cell: a = 7.122 Å
Y ×4 at 0.5000 0.5000 0.0000; neighbours 8 Cd at 3.08 Å, 6 Mg at 3.56 Å
Mg ×4 at 0.5000 0.5000 0.5000; neighbours 8 Cd at 3.08 Å, 6 Y at 3.56 Å
Cd ×8 at 0.2500 0.7500 0.7500; neighbours 4 Y at 3.08 Å, 4 Mg at 3.08 Å, 6 Cd at 3.56 Å
Volume 90.3 Å³ per formula unit, formation energy -30 kcal/mol

---

MgY2Cd
Space group P4/mmm (No. 123), 4 atoms in the conventional cell
Cell: a = 5.261 Å, c = 3.786 Å
Y ×2 at 0.5000 0.0000 0.0000; neighbours 4 Cd at 3.24 Å, 4 Mg at 3.24 Å, 6 Y at 3.72–3.79 Å
Mg ×1 at 0.0000 0.0000 0.5000; neighbours 8 Y at 3.24 Å
Cd ×1 at 0.5000 0.5000 0.5000; neighbours 8 Y at 3.24 Å
Volume 104.8 Å³ per formula unit, formation energy -23 kcal/mol

* * *

## Relaxed crystal structures (±5 kJ/mol per atom)

### MgY2Cd
Space group Fm-3m (No. 225), 16 atoms in the conventional cell
Cell: a = 7.482 Å
Y ×8 at 0.7500 0.7500 0.7500; neighbours 4 Mg at 3.24 Å, 4 Cd at 3.24 Å, 6 Y at 3.74 Å
Mg ×4 at 0.0000 0.0000 0.5000; neighbours 8 Y at 3.24 Å
Cd ×4 at 0.0000 0.5000 0.5000; neighbours 8 Y at 3.24 Å
Volume 104.7 Å³ per formula unit, formation energy −95 kJ/mol
Same arrangement of atoms: Ca2ZnIn, Pm2AgSi, Ca2AuSb, Ca2HgBi

### Mg14YCd
Space group Amm2 (No. 38), 32 atoms in the conventional cell
Cell: a = 10.256 Å, b = 6.396 Å, c = 11.293 Å
Y ×2 at 0.5000 0.5000 0.6732; neighbours 10 Mg at 3.19–3.26 Å, 2 Cd at 3.20 Å
Mg ×2 at 0.0000 0.5000 0.6668; neighbours 12 Mg at 3.13–3.25 Å
Mg ×2 at 0.0000 0.0000 0.6679; neighbours 12 Mg at 3.16–3.28 Å
Mg ×4 at 0.5000 0.7582 0.4240; neighbours 2 Cd at 3.07–3.42 Å, 8 Mg at 3.09–3.30 Å, 2 Y at 3.23–3.26 Å
Mg ×4 at 0.0000 0.7457 0.4161; neighbours 12 Mg at 3.13–3.28 Å
Mg ×8 at 0.2476 0.7491 0.5820; neighbours 10 Mg at 3.14–3.28 Å, 1 Cd at 3.17 Å, 1 Y at 3.21 Å
Mg ×4 at 0.2440 0.0000 0.3333; neighbours 11 Mg at 3.13–3.26 Å, 1 Y at 3.19 Å
Mg ×4 at 0.2630 0.5000 0.3286; neighbours 1 Cd at 3.09 Å, 11 Mg at 3.13–3.28 Å
Cd ×2 at 0.5000 0.0000 0.6590; neighbours 10 Mg at 3.07–3.42 Å, 2 Y at 3.20 Å
Volume 370.4 Å³ per formula unit, formation energy −39 kJ/mol

### Mg6YCd
Space group Amm2 (No. 38), 16 atoms in the conventional cell
Cell: a = 5.060 Å, b = 6.332 Å, c = 11.773 Å
Y ×2 at 0.0000 0.0000 0.1802; neighbours 10 Mg at 3.16–3.38 Å, 2 Cd at 3.18 Å
Mg ×4 at 0.0000 0.2514 0.4260; neighbours 8 Mg at 3.10–3.26 Å, 1 Cd at 3.13 Å, 2 Y at 3.30–3.38 Å
Mg ×4 at 0.5000 0.7522 0.0782; neighbours 8 Mg at 3.10–3.48 Å, 2 Cd at 3.12 Å, 2 Y at 3.21 Å
Mg ×2 at 0.5000 0.0000 0.3408; neighbours 10 Mg at 3.15–3.47 Å, 2 Y at 3.16 Å
Mg ×2 at 0.5000 0.5000 0.3144; neighbours 2 Cd at 3.15 Å, 10 Mg at 3.18–3.48 Å
Cd ×2 at 0.0000 0.5000 0.1545; neighbours 8 Mg at 3.12–3.15 Å, 2 Y at 3.18 Å
Volume 188.6 Å³ per formula unit, formation energy −36 kJ/mol

### MgYbCd2
Space group Fm-3m (No. 225), 16 atoms in the conventional cell
Cell: a = 7.194 Å
Yb ×4 at 0.0000 0.5000 0.5000; neighbours 8 Cd at 3.11 Å, 6 Mg at 3.60 Å
Mg ×4 at 0.0000 0.0000 0.5000; neighbours 8 Cd at 3.11 Å, 6 Yb at 3.60 Å
Cd ×8 at 0.7500 0.7500 0.2500; neighbours 4 Mg at 3.11 Å, 4 Yb at 3.11 Å, 6 Cd at 3.60 Å
Volume 93.1 Å³ per formula unit, formation energy −97 kJ/mol
Same arrangement of atoms: LuPd2Sb, Ti2TcRh, LiVRh2, Sc2CoNi

### Mg6ZnCd
Space group Amm2 (No. 38), 16 atoms in the conventional cell
Cell: a = 5.052 Å, b = 6.199 Å, c = 10.721 Å
Mg ×4 at 0.0000 0.2521 0.0874; neighbours 2 Zn at 3.04–3.15 Å, 2 Cd at 3.06 Å, 8 Mg at 3.07–3.16 Å
Mg ×2 at 0.0000 0.5000 0.8343; neighbours 10 Mg at 3.07–3.12 Å, 2 Zn at 3.10 Å
Mg ×4 at 0.5000 0.2444 0.9102; neighbours 8 Mg at 3.03–3.17 Å, 2 Zn at 3.03 Å, 2 Cd at 3.06–3.13 Å
Mg ×2 at 0.5000 0.5000 0.6651; neighbours 10 Mg at 3.07–3.12 Å, 2 Cd at 3.10 Å
Zn ×2 at 0.0000 0.5000 0.3440; neighbours 10 Mg at 3.03–3.15 Å, 2 Cd at 3.19 Å
Cd ×2 at 0.5000 0.5000 0.1617; neighbours 10 Mg at 3.06–3.13 Å, 2 Zn at 3.19 Å
Volume 167.9 Å³ per formula unit, formation energy −9 kJ/mol

### Mg2ZnCd
Space group Cm (No. 8), 8 atoms in the conventional cell
Cell: a = 10.832 Å, b = 3.097 Å, c = 5.124 Å, β = 114.12 °
Mg ×2 at 0.1379 0.0000 0.8273; neighbours 3 Zn at 2.91–3.03 Å, 4 Cd at 2.98–3.03 Å, 5 Mg at 3.10–3.18 Å
Mg ×2 at 0.3690 0.0000 0.4366; neighbours 4 Zn at 2.90–3.09 Å, 3 Cd at 2.96–3.01 Å, 5 Mg at 3.10–3.18 Å
Zn ×2 at 0.3803 0.5000 0.9248; neighbours 7 Mg at 2.90–3.09 Å, 3 Cd at 2.93–3.29 Å
Cd ×2 at 0.1130 0.5000 0.3113; neighbours 3 Zn at 2.93–3.29 Å, 7 Mg at 2.96–3.03 Å, 2 Cd at 3.10 Å
Volume 78.5 Å³ per formula unit, formation energy −12 kJ/mol

### Mg14ZrCd
Space group Amm2 (No. 38), 32 atoms in the conventional cell
Cell: a = 10.125 Å, b = 6.344 Å, c = 11.090 Å
Mg ×2 at 0.0000 0.5000 0.6666; neighbours 12 Mg at 3.12–3.20 Å
Mg ×2 at 0.0000 0.0000 0.6671; neighbours 12 Mg at 3.17–3.20 Å
Mg ×4 at 0.5000 0.7558 0.4202; neighbours 8 Mg at 3.09–3.25 Å, 2 Cd at 3.11–3.28 Å, 2 Zr at 3.17–3.21 Å
Mg ×4 at 0.0000 0.7481 0.4167; neighbours 12 Mg at 3.15–3.20 Å
Mg ×8 at 0.2539 0.7463 0.5843; neighbours 10 Mg at 3.09–3.24 Å, 1 Zr at 3.09 Å, 1 Cd at 3.09 Å
Mg ×4 at 0.2504 0.0000 0.3305; neighbours 1 Zr at 3.09 Å, 11 Mg at 3.12–3.24 Å
Mg ×4 at 0.2589 0.5000 0.3307; neighbours 1 Cd at 3.07 Å, 11 Mg at 3.09–3.22 Å
Zr ×2 at 0.5000 0.5000 0.6705; neighbours 10 Mg at 3.09–3.21 Å, 2 Cd at 3.17 Å
Cd ×2 at 0.5000 0.0000 0.6632; neighbours 10 Mg at 3.07–3.28 Å, 2 Zr at 3.17 Å
Volume 356.2 Å³ per formula unit, formation energy 1 kJ/mol

### Mg6ZrCd
Space group Amm2 (No. 38), 16 atoms in the conventional cell
Cell: a = 4.989 Å, b = 6.300 Å, c = 11.190 Å
Mg ×4 at 0.5000 0.2508 0.0785; neighbours 8 Mg at 3.07–3.27 Å, 2 Cd at 3.12 Å, 2 Zr at 3.18–3.24 Å
Mg ×2 at 0.5000 0.0000 0.3347; neighbours 10 Mg at 3.07–3.27 Å, 2 Zr at 3.15 Å
Mg ×4 at 0.0000 0.7440 0.4187; neighbours 8 Mg at 3.07–3.25 Å, 2 Zr at 3.11 Å, 2 Cd at 3.17–3.25 Å
Mg ×2 at 0.0000 0.0000 0.1743; neighbours 10 Mg at 3.07–3.25 Å, 2 Cd at 3.15 Å
Zr ×2 at 0.5000 0.5000 0.3258; neighbours 2 Cd at 3.04 Å, 10 Mg at 3.11–3.24 Å
Cd ×2 at 0.0000 0.5000 0.1707; neighbours 2 Zr at 3.04 Å, 10 Mg at 3.12–3.25 Å
Volume 175.9 Å³ per formula unit, formation energy 18 kJ/mol